Reaction energies between solids at 0 K (calculated, machine-learned potential)

3 AgF + LuCl3 ⟶ 3 AgCl + LuF3
Formation energies (eV): AgF -2.115; LuCl3 -9.879; AgCl -1.321; LuF3 -17.445.
ΔE = 3×(-1.321) + 1×(-17.445) − 3×(-2.115) − 1×(-9.879) ≈ -5.18 ± 0.07 eV

3 NaF + AlCl3 ⟶ 3 NaCl + AlF3
Formation energies (eV): NaF -5.973; AlCl3 -7.366; NaCl -4.278; AlF3 -15.703.
ΔE = 3×(-4.278) + 1×(-15.703) − 3×(-5.973) − 1×(-7.366) ≈ -3.25 ± 0.07 eV

2 GaCl3 + La2Te3 ⟶ Ga2Te3 + 2 LaCl3
Formation energies (eV): GaCl3 -5.41084; La2Te3 -9.14350; Ga2Te3 -2.04430; LaCl3 -11.14788.
ΔE = 1×(-2.04430) + 2×(-11.14788) − 2×(-5.41084) − 1×(-9.14350) ≈ -4.37 ± 0.4 eV

3 ZnBr2 + Al2S3 ⟶ 3 ZnS + 2 AlBr3
Formation energies (eV): ZnBr2 -3.321; Al2S3 -6.615; ZnS -2.093; AlBr3 -5.154.
ΔE = 3×(-2.093) + 2×(-5.154) − 3×(-3.321) − 1×(-6.615) ≈ -0.01 ± 0.3 eV

3 ZnTe + Sc2S3 ⟶ 3 ZnS + Sc2Te3
Formation energies (eV): ZnTe -1.214; Sc2S3 -11.074; ZnS -2.093; Sc2Te3 -7.156.
ΔE = 3×(-2.093) + 1×(-7.156) − 3×(-1.214) − 1×(-11.074) ≈ 1.28 ± 0.3 eV

3 CaI2 + 2 AlF3 ⟶ 3 CaF2 + 2 AlI3
Formation energies (eV): CaI2 -5.569; AlF3 -15.703; CaF2 -12.776; AlI3 -3.139.
ΔE = 3×(-12.776) + 2×(-3.139) − 3×(-5.569) − 2×(-15.703) ≈ 3.51 ± 0.12 eV

NdF3 + LuI3 ⟶ NdI3 + LuF3
Formation energies (eV): NdF3 -17.610; LuI3 -5.780; NdI3 -6.155; LuF3 -17.445.
ΔE = 1×(-6.155) + 1×(-17.445) − 1×(-17.610) − 1×(-5.780) ≈ -0.21 ± 0.06 eV

4 AgBr + ZrTe2 ⟶ 2 Ag2Te + ZrBr4
Formation energies (eV): AgBr -0.974; ZrTe2 -3.079; Ag2Te -0.341; ZrBr4 -7.223.
ΔE = 2×(-0.341) + 1×(-7.223) − 4×(-0.974) − 1×(-3.079) ≈ -0.93 ± 0.3 eV

Sc2Se3 + 2 GdN ⟶ 2 ScN + Gd2Se3
Formation energies (eV): Sc2Se3 -9.849; GdN -3.496; ScN -4.271; Gd2Se3 -10.823.
ΔE = 2×(-4.271) + 1×(-10.823) − 1×(-9.849) − 2×(-3.496) ≈ -2.52 ± 0.3 eV

3 RbF + YI3 ⟶ 3 RbI + YF3
Formation energies (eV): RbF -5.779; YI3 -6.544; RbI -3.456; YF3 -17.974.
ΔE = 3×(-3.456) + 1×(-17.974) − 3×(-5.779) − 1×(-6.544) ≈ -4.46 ± 0.07 eV